Crystal structure (calculated, from a machine-learned potential, ±0.7 kcal/mol per atom)

Na5Ti12O24
Space group Pm (No. 6), 41 atoms in the conventional cell
Cell: a = 5.361 Å, b = 8.924 Å, c = 9.393 Å, β = 90.31 °
Na ×1 at 0.5326 0.5000 0.0086
Na ×1 at 0.4741 0.0000 0.9869
Na ×1 at 0.0164 0.0000 0.4598
Na ×2 at 0.0358 0.3321 0.4806
Ti ×1 at 0.0078 0.5000 0.1532
Ti ×2 at 0.0058 0.8251 0.1425
Ti ×2 at 0.4956 0.1701 0.6468
Ti ×1 at 0.4908 0.5000 0.6489
Ti ×2 at 0.5150 0.3286 0.3568
Ti ×1 at 0.5082 0.0000 0.3547
Ti ×1 at 0.9979 0.0000 0.8535
Ti ×2 at 0.9946 0.6729 0.8598
O ×2 at 0.8187 0.3243 0.0507
O ×1 at 0.8518 0.0000 0.0519
O ×2 at 0.7702 0.8283 0.7897
O ×1 at 0.7727 0.5000 0.7913
O ×2 at 0.7550 0.8419 0.2979
O ×1 at 0.7404 0.5000 0.2910
O ×2 at 0.6684 0.3254 0.5510
O ×1 at 0.6659 0.0000 0.5598
O ×1 at 0.3304 0.5000 0.4584
O ×2 at 0.3272 0.8402 0.4601
O ×1 at 0.2844 0.0000 0.7246
O ×2 at 0.2603 0.3251 0.7157
O ×2 at 0.2259 0.3275 0.2227
O ×1 at 0.2428 0.0000 0.2166
O ×2 at 0.1797 0.8243 0.9587
O ×1 at 0.1512 0.5000 0.9548
Volume 449.4 Å³ per formula unit, formation energy -2823 kcal/mol